Relaxed crystal structure (calculated, from a machine-learned potential, ±0.03 eV per atom)

BaLa3Cr3TiO12
Space group Pmma (No. 51), 40 atoms in the conventional cell
Cell: a = 7.764 Å, b = 10.940 Å, c = 5.572 Å
Ba ×2; neighbours 12 O at 2.63–2.95 Å
La ×4; neighbours 12 O at 2.42–3.16 Å
La ×2; neighbours 12 O at 2.42–3.15 Å
Ti ×2; neighbours 6 O at 1.95 Å
Cr ×4; neighbours 6 O at 1.97–1.99 Å
Cr ×2; neighbours 6 O at 1.96–1.98 Å
O ×8; neighbours 1 Ti at 1.95 Å, 1 Cr at 1.99 Å, 2 La at 2.61–2.82 Å, 2 Ba at 2.71–2.92 Å
O ×2; neighbours 2 Ti at 1.95 Å, 2 Ba at 2.63–2.95 Å, 2 La at 2.79 Å
O ×8; neighbours 2 Cr at 1.96 Å, 4 La at 2.52–2.99 Å
O ×4; neighbours 2 Cr at 1.98 Å, 3 La at 2.42–3.16 Å, 1 Ba at 2.87 Å
O ×2; neighbours 2 Cr at 1.98 Å, 4 La at 2.42–3.15 Å
Volume 236.6 Å³ per formula unit, formation energy −64.64 eV per formula unit